Bond lengths by coordination number (calculated)

- V(V)–S: neighbours 4, average length, median 2.15 Å, average length, middle 80% 2.14–2.18 Å, crystals 19, example K2AgVS4